# Crystal structures (calculated, ±0.05 eV/atom)

### MgCeSe3
Space group R-3 (No. 148), 30 atoms in the conventional cell
Cell: a = 7.034 Å, c = 18.459 Å
Ce ×6; neighbours 6 Se at 2.81–2.84 Å
Mg ×6; neighbours 6 Se at 2.69–2.80 Å
Se ×18; neighbours 2 Mg at 2.69–2.80 Å, 2 Ce at 2.81–2.84 Å
Volume 131.8 Å³ per formula unit, formation energy -1.544 eV/atom

### Na2Sc2Ta6Si7S5O48
Space group P1 (No. 1), 210 atoms in the conventional cell
Cell: a = 8.754 Å, b = 15.114 Å, c = 22.537 Å, α = 89.97 °, β = 89.92 °, γ = 89.94 °
Na: neighbours 5 to 6 O at 2.25–2.85 Å
Sc: neighbours 6 O at 1.91–2.31 Å
Ta: neighbours 6 O at 1.83–2.22 Å
Si: neighbours 4 O at 1.56–1.67 Å
S: neighbours 4 O at 1.44–1.51 Å
O: neighbours 0 to 1 Si at 1.56–1.67 Å, 0 to 1 Sc at 1.91–2.31 Å, 0 to 1 Na at 2.25–2.85 Å, 0 to 1 Ta at 1.83–2.22 Å, 0 to 1 S at 1.44–1.51 Å
Volume 993.9 Å³ per formula unit, formation energy -2.674 eV/atom

### NiLa2MnO6
Space group Fm-3m (No. 225), 40 atoms in the conventional cell
Cell: a = 7.674 Å
La ×8; neighbours 12 O at 2.71 Å
Mn ×4; neighbours 6 O at 1.87 Å
Ni ×4; neighbours 6 O at 1.97 Å
O ×24; neighbours 1 Mn at 1.87 Å, 1 Ni at 1.97 Å, 4 La at 2.71 Å
Volume 113.0 Å³ per formula unit, formation energy -2.790 eV/atom

### GdCu2In
Space group Fm-3m (No. 225), 16 atoms in the conventional cell
Cell: a = 6.606 Å
Gd ×4; neighbours 8 Cu at 2.86 Å, 6 In at 3.30 Å, 12 Gd at 4.67 Å
In ×4; neighbours 8 Cu at 2.86 Å, 6 Gd at 3.30 Å
Cu ×8; neighbours 4 In at 2.86 Å, 4 Gd at 2.86 Å
Volume 72.1 Å³ per formula unit, formation energy -0.397 eV/atom

### CsV3O8
Space group P2_1/m (No. 11), 24 atoms in the conventional cell
Cell: a = 4.976 Å, b = 8.495 Å, c = 8.129 Å, β = 95.36 °
Cs ×2; neighbours 12 O at 2.97–3.69 Å
V ×4; neighbours 5 O at 1.60–2.00 Å
V ×2; neighbours 6 O at 1.60–2.28 Å
O ×4; neighbours 2 V at 1.73–1.97 Å, 2 Cs at 3.18–3.51 Å
O ×4; neighbours 1 V at 1.60 Å, 3 Cs at 3.09–3.69 Å
O ×2; neighbours 1 V at 1.60 Å, 1 Cs at 3.07 Å
O ×2; neighbours 3 V at 1.86–2.28 Å, 1 Cs at 2.97 Å
O ×4; neighbours 3 V at 1.83–2.00 Å
Volume 171.0 Å³ per formula unit, formation energy -2.424 eV/atom

### CdTm2Se4
Space group Fd-3m (No. 227), 56 atoms in the conventional cell
Cell: a = 11.562 Å
Tm ×16; neighbours 6 Se at 2.81 Å
Cd ×8; neighbours 4 Se at 2.64 Å
Se ×32; neighbours 1 Cd at 2.64 Å, 3 Tm at 2.81 Å
Volume 193.2 Å³ per formula unit, formation energy -1.749 eV/atom

### Ca51W12N56O3
Space group P-1 (No. 2), 122 atoms in the conventional cell
Cell: a = 10.478 Å, b = 12.350 Å, c = 15.919 Å, α = 102.99 °, β = 95.01 °, γ = 109.66 °
Ca: neighbours 4 to 6 N at 2.31–3.16 Å, 0 to 2 O at 2.23–2.68 Å
W: neighbours 4 N at 1.85–1.92 Å
N: neighbours 0 to 1 W at 1.85–1.92 Å, 4 to 6 Ca at 2.31–3.16 Å
O: neighbours 6 Ca at 2.23–2.68 Å
Volume 1860.2 Å³ per formula unit, formation energy -1.202 eV/atom

### LiCoS2
Space group P-3m1 (No. 164), 4 atoms in the conventional cell
Cell: a = 3.374 Å, c = 5.674 Å
Li ×1; neighbours 6 S at 2.56 Å
Co ×1; neighbours 6 S at 2.28 Å
S ×2; neighbours 3 Co at 2.28 Å, 3 Li at 2.56 Å
Volume 55.9 Å³ per formula unit, formation energy -0.908 eV/atom